Relaxed crystal structures (computed, from a machine-learned potential, ±1.5 kcal/mol per atom)

### Ta5Ge3
Space group C2/c (No. 15), 32 atoms in the conventional cell
Cell: a = 12.969 Å, b = 7.699 Å, c = 5.296 Å, β = 92.58 °
Ta ×8; neighbours 5 Ge at 2.63–3.00 Å, 11 Ta at 3.00–4.05 Å
Ta ×4; neighbours 5 Ge at 2.61–2.86 Å, 10 Ta at 3.00–3.45 Å
Ta ×8; neighbours 6 Ge at 2.64–2.72 Å, 8 Ta at 2.65–3.43 Å
Ge ×4; neighbours 9 Ta at 2.63–2.86 Å
Ge ×8; neighbours 9 Ta at 2.61–3.00 Å
Volume 132.1 Å³ per formula unit, formation energy -75 kcal/mol

### U2Ta3Ge4
Space group Pnma (No. 62), 36 atoms in the conventional cell
Cell: a = 6.988 Å, b = 13.377 Å, c = 7.105 Å
U ×8; neighbours 7 Ge at 2.85–3.01 Å, 7 Ta at 3.31–3.79 Å, 4 U at 3.44–4.24 Å
Ta ×8; neighbours 6 Ge at 2.61–2.75 Å, 5 Ta at 3.05–3.69 Å, 5 U at 3.31–3.79 Å
Ta ×4; neighbours 6 Ge at 2.71–2.78 Å, 4 Ta at 3.05–3.11 Å, 4 U at 3.38–3.42 Å
Ge ×8; neighbours 4 Ta at 2.61–2.78 Å, 1 Ge at 2.75 Å, 4 U at 2.85–3.01 Å
Ge ×4; neighbours 6 Ta at 2.63–2.78 Å, 1 Ge at 2.66 Å, 2 U at 2.98 Å
Ge ×4; neighbours 1 Ge at 2.66 Å, 4 Ta at 2.71–2.77 Å, 4 U at 2.87–2.99 Å
Volume 166.1 Å³ per formula unit, formation energy -119 kcal/mol

### Ta2V3Ge
Space group P6_3/mmc (No. 194), 12 atoms in the conventional cell
Cell: a = 5.019 Å, c = 8.294 Å
Ta ×4; neighbours 9 V at 2.93–2.96 Å, 3 Ge at 2.94 Å, 4 Ta at 3.07–3.13 Å
V ×6; neighbours 4 V at 2.41–2.61 Å, 2 Ge at 2.56 Å, 6 Ta at 2.93–2.96 Å
Ge ×2; neighbours 6 V at 2.56 Å, 6 Ta at 2.94 Å
Volume 90.5 Å³ per formula unit, formation energy -39 kcal/mol
Same arrangement of atoms: Zr2Ni3Si, Mn2Cu3Ge, Nb2Co3Ga, Hf2CoAl3

### Tb5Ge4
Space group Pnma (No. 62), 36 atoms in the conventional cell
Cell: a = 7.597 Å, b = 14.660 Å, c = 7.691 Å
Tb ×4; neighbours 6 Ge at 2.95–3.13 Å, 8 Tb at 3.42–3.60 Å
Tb ×8; neighbours 7 Ge at 2.95–3.55 Å, 11 Tb at 3.48–4.43 Å
Tb ×8; neighbours 6 Ge at 2.85–3.03 Å, 11 Tb at 3.42–4.65 Å
Ge ×4; neighbours 1 Ge at 2.66 Å, 8 Tb at 2.95–3.21 Å
Ge ×4; neighbours 1 Ge at 2.66 Å, 8 Tb at 2.95–3.18 Å
Ge ×8; neighbours 8 Tb at 2.85–3.55 Å
Volume 214.2 Å³ per formula unit, formation energy -200 kcal/mol

* * *

Relaxed crystal structures (±0.05 eV per atom)

TbGe2
Space group I4_1/amd (No. 141), 12 atoms in the conventional cell
Cell: a = 3.935 Å, c = 16.367 Å
Tb ×4; neighbours 12 Ge at 3.07–3.42 Å, 8 Tb at 3.93–4.54 Å
Ge ×8; neighbours 3 Ge at 2.48–2.58 Å, 6 Tb at 3.07–3.42 Å
Volume 63.3 Å³ per formula unit, formation energy -1.76 eV per formula unit
Same arrangement of atoms: SmGe2

TbGe
Space group Cmcm (No. 63), 8 atoms in the conventional cell
Cell: a = 4.256 Å, b = 10.680 Å, c = 3.955 Å
Tb ×4; neighbours 7 Ge at 2.96–3.19 Å, 10 Tb at 3.56–4.26 Å
Ge ×4; neighbours 2 Ge at 2.66 Å, 7 Tb at 2.96–3.19 Å
Volume 44.9 Å³ per formula unit, formation energy -1.96 eV per formula unit

Tb3Ge4
Space group Cmcm (No. 63), 28 atoms in the conventional cell
Cell: a = 4.053 Å, b = 10.633 Å, c = 14.169 Å
Tb ×8; neighbours 9 Ge at 2.96–3.76 Å, 9 Tb at 3.74–4.56 Å
Tb ×4; neighbours 9 Ge at 2.90–3.57 Å, 8 Tb at 3.74–4.05 Å
Ge ×8; neighbours 3 Ge at 2.58–2.84 Å, 6 Tb at 2.96–3.08 Å
Ge ×4; neighbours 2 Ge at 2.58 Å, 7 Tb at 2.90–3.16 Å
Ge ×4; neighbours 4 Ge at 2.84 Å, 8 Tb at 3.05–3.76 Å
Volume 152.6 Å³ per formula unit, formation energy -6.11 eV per formula unit

Tb3Ge5
Space group P-62c (No. 190), 16 atoms in the conventional cell
Cell: a = 6.846 Å, c = 8.300 Å
Tb ×6; neighbours 10 Ge at 2.94–3.44 Å, 8 Tb at 3.90–4.15 Å
Ge ×2; neighbours 3 Ge at 2.55 Å, 6 Tb at 3.06 Å
Ge ×6; neighbours 2 Ge at 2.55 Å, 6 Tb at 2.94–3.44 Å
Ge ×2; neighbours 3 Ge at 2.55 Å, 6 Tb at 3.09 Å
Volume 168.4 Å³ per formula unit, formation energy -6.39 eV per formula unit
Same arrangement of atoms: Sm3Ge5